Crystal structure (calculated, from a machine-learned potential, ±0.05 eV/atom)

### CoH8P2O10
Space group P2_1/c (No. 14), 42 atoms in the conventional cell
Cell: a = 5.278 Å, b = 9.858 Å, c = 8.628 Å, β = 123.44 °
Co ×2 at 0.5000 0.0000 0.5000; neighbours 6 O at 2.10 Å
P ×4 at 0.4075 0.7858 0.1625; neighbours 4 O at 1.50–1.57 Å
H ×4 at 0.6229 0.7834 0.0113; neighbours 1 O at 1.00 Å
H ×4 at 0.0453 0.8859 0.9065; neighbours 1 O at 0.98 Å
H ×4 at 0.0747 0.0444 0.7667; neighbours 1 O at 0.98 Å
H ×4 at 0.0848 0.9229 0.6589; neighbours 1 O at 0.99 Å
O ×4 at 0.9024 0.3596 0.4692; neighbours 1 H at 0.98 Å, 1 P at 1.56 Å
O ×4 at 0.6376 0.6625 0.6137; neighbours 1 H at 1.00 Å, 1 P at 1.57 Å
O ×4 at 0.9630 0.5384 0.2029; neighbours 2 H at 0.98 Å, 1 Co at 2.11 Å
O ×4 at 0.3696 0.6342 0.1333; neighbours 1 P at 1.51 Å, 1 Co at 2.10 Å
O ×4 at 0.5187 0.8316 0.3562; neighbours 1 P at 1.50 Å, 1 Co at 2.11 Å
Volume 187.3 Å³ per formula unit, formation energy -1.636 eV/atom

Crystal structures (±5 kJ/mol per atom)

### CoHSO4
Space group C2/c (No. 15), 28 atoms in the conventional cell
Cell: a = 6.628 Å, b = 7.856 Å, c = 6.243 Å, β = 114.01 °
Co ×4 at 0.0000 0.5000 0.5000; neighbours 2 H at 1.65 Å, 4 O at 1.92–2.02 Å
H ×4 at 0.0000 0.5697 0.7500; neighbours 2 Co at 1.65 Å
S ×4 at 0.5000 0.6641 0.7500; neighbours 4 O at 1.46–1.49 Å
O ×8 at 0.8217 0.0578 0.5910; neighbours 1 S at 1.46 Å, 1 Co at 2.02 Å
O ×8 at 0.5876 0.7725 0.6120; neighbours 1 S at 1.49 Å, 1 Co at 1.92 Å
Volume 74.2 Å³ per formula unit, formation energy -679 kJ/mol

### RuMo2Se4
Space group P-1 (No. 2), 28 atoms in the conventional cell
Cell: a = 6.602 Å, b = 9.142 Å, c = 9.638 Å, α = 90.01 °, β = 90.81 °, γ = 95.09 °
Mo ×2 at 0.7687 0.5196 0.0666; neighbours 5 Se at 2.52–2.63 Å, 2 Mo at 2.61–2.67 Å, 2 Ru at 2.68–2.72 Å
Mo ×2 at 0.7690 0.0208 0.5661; neighbours 5 Se at 2.51–2.64 Å, 2 Mo at 2.61–2.67 Å, 2 Ru at 2.68–2.71 Å
Mo ×2 at 0.5829 0.1092 0.3453; neighbours 5 Se at 2.52–2.63 Å, 2 Mo at 2.61–2.67 Å, 2 Ru at 2.66–2.72 Å
Mo ×2 at 0.5413 0.3243 0.9115; neighbours 5 Se at 2.52–2.62 Å, 2 Mo at 2.61–2.67 Å, 2 Ru at 2.68–2.70 Å
Ru ×2 at 0.5485 0.8181 0.4070; neighbours 5 Se at 2.47–2.60 Å, 4 Mo at 2.66–2.72 Å
Ru ×2 at 0.5878 0.6100 0.8358; neighbours 5 Se at 2.48–2.62 Å, 4 Mo at 2.68–2.72 Å
Se ×2 at 0.8670 0.9447 0.3164; neighbours 1 Ru at 2.48 Å, 3 Mo at 2.52–2.64 Å
Se ×2 at 0.8679 0.4483 0.8162; neighbours 1 Ru at 2.48 Å, 3 Mo at 2.53–2.63 Å
Se ×2 at 0.7235 0.2513 0.1288; neighbours 3 Mo at 2.52–2.60 Å, 1 Ru at 2.54 Å
Se ×2 at 0.7398 0.7463 0.6169; neighbours 2 Ru at 2.49–2.62 Å, 2 Mo at 2.55–2.63 Å
Se ×2 at 0.7820 0.2884 0.5049; neighbours 1 Ru at 2.47 Å, 2 Mo at 2.51 Å
Se ×2 at 0.7906 0.7850 0.9905; neighbours 1 Ru at 2.48 Å, 2 Mo at 2.52 Å
Se ×2 at 0.6339 0.5670 0.3060; neighbours 2 Ru at 2.48–2.60 Å, 2 Mo at 2.54–2.62 Å
Se ×2 at 0.6284 0.0764 0.8014; neighbours 3 Mo at 2.52–2.62 Å, 1 Ru at 2.54 Å
Volume 144.8 Å³ per formula unit, formation energy -422 kJ/mol

### Zn3Fe4Ta6O24
Space group P-1 (No. 2), 37 atoms in the conventional cell
Cell: a = 6.551 Å, b = 8.138 Å, c = 10.472 Å, α = 102.59 °, β = 104.00 °, γ = 108.88 °
Ta ×2 at 0.9168 0.4053 0.7271; neighbours 5 O at 1.79–2.42 Å
Ta ×2 at 0.8587 0.7929 0.6720; neighbours 6 O at 1.78–2.43 Å
Ta ×2 at 0.3870 0.0969 0.8880; neighbours 6 O at 1.84–2.31 Å
Zn ×1 at 0.5000 0.0000 0.5000; neighbours 4 O at 1.87–2.16 Å
Zn ×2 at 0.5222 0.5169 0.8132; neighbours 5 O at 1.95–2.19 Å
Fe ×2 at 0.2492 0.6555 0.6028; neighbours 6 O at 1.92–2.12 Å
Fe ×2 at 0.0015 0.8151 0.0049; neighbours 6 O at 1.88–2.12 Å
O ×2 at 0.7844 0.9235 0.5670; neighbours 1 Ta at 1.78 Å, 1 Zn at 2.16 Å
O ×2 at 0.4837 0.2636 0.7989; neighbours 1 Ta at 1.84 Å, 1 Zn at 1.96 Å
O ×2 at 0.7099 0.2413 0.5485; neighbours 1 Zn at 1.87 Å, 1 Ta at 1.91 Å, 1 Fe at 1.98 Å
O ×2 at 0.8937 0.5768 0.5663; neighbours 2 Ta at 1.98–2.42 Å, 2 Fe at 2.04–2.12 Å
O ×2 at 0.3344 0.2654 0.0223; neighbours 1 Ta at 1.92 Å, 1 Zn at 1.95 Å, 1 Fe at 2.01 Å
O ×2 at 0.7896 0.5057 0.2753; neighbours 1 Ta at 1.83 Å, 1 Zn at 1.96 Å, 1 Fe at 2.02 Å
O ×2 at 0.5576 0.6737 0.6722; neighbours 1 Ta at 1.90 Å, 1 Fe at 1.92 Å, 1 Zn at 2.16 Å
O ×2 at 0.9941 0.0305 0.1347; neighbours 2 Fe at 1.99–2.12 Å, 2 Ta at 2.00–2.30 Å
O ×2 at 0.7705 0.1248 0.2796; neighbours 2 Ta at 1.98–2.19 Å, 1 Fe at 2.00 Å
O ×2 at 0.0557 0.7163 0.1504; neighbours 1 Ta at 1.79 Å, 1 Fe at 1.88 Å
O ×2 at 0.8817 0.6113 0.8263; neighbours 2 Ta at 1.88–2.43 Å, 1 Fe at 1.99 Å, 1 Zn at 2.19 Å
O ×2 at 0.6722 0.0942 0.9785; neighbours 2 Ta at 1.89–2.31 Å, 1 Fe at 1.97 Å
Volume 485.2 Å³ per formula unit, formation energy -8589 kJ/mol

### Tm2Mn12P7
Space group P-6 (No. 174), 21 atoms in the conventional cell
Cell: a = 9.417 Å, c = 3.562 Å
Tm ×1 at 0.0000 0.0000 0.0000; neighbours 6 P at 2.80 Å, 12 Mn at 3.06–3.24 Å, 2 Tm at 3.56 Å
Tm ×1 at 0.6667 0.3333 0.5000; neighbours 6 P at 2.81 Å, 12 Mn at 3.06–3.59 Å, 2 Tm at 3.56 Å
Mn ×3 at 0.7125 0.6181 0.0000; neighbours 4 P at 2.33–2.37 Å, 7 Mn at 2.60–3.56 Å, 3 Tm at 3.06–3.24 Å
Mn ×3 at 0.2186 0.3893 0.0000; neighbours 4 P at 2.27–2.34 Å, 9 Mn at 2.60–3.56 Å, 1 Tm at 3.18 Å
Mn ×3 at 0.2875 0.2322 0.5000; neighbours 4 P at 2.33–2.35 Å, 7 Mn at 2.60–3.56 Å, 3 Tm at 3.06–3.20 Å
Mn ×3 at 0.4639 0.5700 0.5000; neighbours 5 P at 2.47–2.58 Å, 11 Mn at 2.73–3.56 Å, 1 Tm at 3.59 Å
P ×3 at 0.4600 0.3758 0.0000; neighbours 7 Mn at 2.33–2.54 Å, 2 Tm at 2.81 Å
P ×3 at 0.0467 0.2491 0.5000; neighbours 7 Mn at 2.32–2.47 Å, 2 Tm at 2.80 Å
P ×1 at 0.3333 0.6667 0.0000; neighbours 9 Mn at 2.27–2.58 Å
Volume 273.6 Å³ per formula unit, formation energy -1520 kJ/mol

### Ca2NdNbO6
Space group Pc (No. 7), 20 atoms in the conventional cell
Cell: a = 5.577 Å, b = 5.875 Å, c = 9.781 Å, β = 124.41 °
Ca ×2 at 0.4983 0.7553 0.4995; neighbours 6 O at 2.25–2.32 Å
Ca ×2 at 0.2695 0.8056 0.7538; neighbours 8 O at 2.32–2.98 Å
Nd ×2 at 0.7260 0.6877 0.2429; neighbours 8 O at 2.30–3.03 Å
Nb ×2 at 0.9976 0.2465 0.4985; neighbours 6 O at 1.97–2.01 Å
O ×2 at 0.7598 0.0372 0.9263; neighbours 1 Nb at 1.99 Å, 3 Ca at 2.30–2.98 Å, 1 Nd at 2.34 Å
O ×2 at 0.2487 0.4734 0.0730; neighbours 1 Nb at 2.01 Å, 2 Ca at 2.32–2.37 Å, 2 Nd at 2.54–3.03 Å
O ×2 at 0.1040 0.1907 0.7293; neighbours 1 Nb at 2.01 Å, 1 Nd at 2.30 Å, 2 Ca at 2.31–2.40 Å
O ×2 at 0.8876 0.3061 0.2704; neighbours 1 Nb at 1.98 Å, 2 Ca at 2.32 Å, 1 Nd at 2.37 Å
O ×2 at 0.3479 0.0742 0.5571; neighbours 1 Nb at 1.98 Å, 3 Ca at 2.25–2.83 Å, 1 Nd at 2.32 Å
O ×2 at 0.6606 0.4281 0.4491; neighbours 1 Nb at 1.97 Å, 2 Ca at 2.29–2.36 Å, 2 Nd at 2.71–2.77 Å
Volume 132.2 Å³ per formula unit, formation energy -3268 kJ/mol

### Na3MgNi2SbO6
Space group Cm (No. 8), 26 atoms in the conventional cell
Cell: a = 6.261 Å, b = 10.361 Å, c = 5.648 Å, β = 91.51 °
Na ×2 at 0.1986 0.5000 0.3064; neighbours 4 O at 2.20–2.42 Å
Na ×4 at 0.9167 0.2200 0.5682; neighbours 5 O at 2.29–2.54 Å
Mg ×2 at 0.7203 0.5000 0.5160; neighbours 4 O at 1.91–2.11 Å, 1 Sb at 2.64 Å
Ni ×4 at 0.8941 0.3140 0.1057; neighbours 4 O at 1.89–2.04 Å
Sb ×2 at 0.5586 0.5000 0.9430; neighbours 4 O at 1.99–2.30 Å, 1 Mg at 2.64 Å
O ×4 at 0.1537 0.2694 0.2631; neighbours 2 Ni at 1.89–1.97 Å, 3 Na at 2.35–2.42 Å
O ×2 at 0.4205 0.5000 0.6146; neighbours 1 Mg at 1.97 Å, 1 Sb at 2.03 Å, 3 Na at 2.20–2.29 Å
O ×2 at 0.8423 0.5000 0.2103; neighbours 1 Mg at 1.91 Å, 2 Ni at 2.04 Å, 1 Na at 2.28 Å, 1 Sb at 2.30 Å
O ×4 at 0.7404 0.3658 0.7976; neighbours 1 Sb at 1.99 Å, 1 Ni at 2.04 Å, 1 Mg at 2.11 Å, 2 Na at 2.29–2.54 Å
Volume 183.2 Å³ per formula unit, formation energy -1916 kJ/mol

### LiCoPO4
Space group P2_1/c (No. 14), 56 atoms in the conventional cell
Cell: a = 8.723 Å, b = 5.112 Å, c = 15.643 Å, β = 98.90 °
Li ×4 at 0.6612 0.2147 0.0249; neighbours 4 O at 2.01–2.15 Å
Li ×4 at 0.0700 0.7011 0.7224; neighbours 3 O at 1.84–1.86 Å
Co ×4 at 0.1241 0.1865 0.9580; neighbours 5 O at 1.94–2.36 Å
Co ×4 at 0.6061 0.7993 0.8476; neighbours 4 O at 1.94–2.00 Å
P ×4 at 0.9753 0.6982 0.8878; neighbours 4 O at 1.50–1.55 Å
P ×4 at 0.4325 0.2851 0.8681; neighbours 4 O at 1.52–1.55 Å
O ×4 at 0.0908 0.7953 0.9671; neighbours 1 P at 1.55 Å, 2 Co at 2.03–2.36 Å, 1 Li at 2.15 Å
O ×4 at 0.3280 0.1480 0.9248; neighbours 1 P at 1.54 Å, 1 Co at 1.94 Å, 1 Li at 2.01 Å
O ×4 at 0.8137 0.7214 0.9169; neighbours 1 P at 1.55 Å, 2 Co at 2.00 Å
O ×4 at 0.0092 0.4124 0.8705; neighbours 1 P at 1.52 Å, 1 Li at 1.86 Å, 1 Co at 1.95 Å
O ×4 at 0.9868 0.8646 0.8098; neighbours 1 P at 1.50 Å, 2 Li at 1.84 Å
O ×4 at 0.4439 0.5805 0.8906; neighbours 1 P at 1.55 Å, 1 Co at 2.00 Å, 1 Li at 2.01 Å
O ×4 at 0.5947 0.1593 0.8937; neighbours 1 P at 1.55 Å, 1 Co at 1.98 Å, 1 Li at 2.06 Å
O ×4 at 0.3733 0.2410 0.7724; neighbours 1 P at 1.52 Å, 1 Co at 1.94 Å
Volume 86.1 Å³ per formula unit, formation energy -1518 kJ/mol

### ScAg2Tl
Space group F-43m (No. 216), 16 atoms in the conventional cell
Cell: a = 6.746 Å
Sc ×4 at 0.7500 0.2500 0.7500; neighbours 10 Ag at 2.92–3.37 Å, 4 Tl at 2.92 Å
Tl ×4 at 0.0000 0.5000 0.5000; neighbours 4 Sc at 2.92 Å, 10 Ag at 2.92–3.37 Å
Ag ×4 at 0.7500 0.7500 0.7500; neighbours 4 Ag at 2.92 Å, 4 Tl at 2.92 Å, 6 Sc at 3.37 Å
Ag ×4 at 0.0000 0.0000 0.5000; neighbours 4 Ag at 2.92 Å, 4 Sc at 2.92 Å, 6 Tl at 3.37 Å
Volume 76.8 Å³ per formula unit, formation energy -73 kJ/mol

Crystal structure (±0.05 eV/atom)

CoH15P2N5O8
Space group Cc (No. 9), 124 atoms in the conventional cell
Cell: a = 12.116 Å, b = 9.027 Å, c = 12.220 Å, β = 108.28 °
Co ×4; neighbours 4 N at 1.81–1.95 Å, 2 O at 1.93–1.96 Å
P ×4; neighbours 4 O at 1.47–1.65 Å
P ×4; neighbours 4 O at 1.48–1.61 Å
H ×4; neighbours 1 O at 1.00 Å
H ×4; neighbours 1 N at 1.02 Å
H ×4; neighbours 1 N at 1.03 Å
H ×4; neighbours 1 N at 1.02 Å
H ×4; neighbours 1 N at 1.02 Å
H ×4; neighbours 1 N at 1.02 Å
H ×4
H ×4; neighbours 1 N at 1.04 Å
H ×4
H ×4; neighbours 1 N at 1.02 Å
H ×4; neighbours 1 N at 1.02 Å
H ×4; neighbours 1 N at 1.02 Å
H ×4; neighbours 1 N at 1.02 Å
H ×4; neighbours 1 N at 1.02 Å
H ×4; neighbours 1 N at 1.02 Å
N ×4; neighbours 2 H at 1.02 Å, 1 Co at 1.81 Å
N ×4; neighbours 3 H at 1.02 Å, 1 Co at 1.95 Å
N ×4; neighbours 1 H at 1.04 Å
N ×4; neighbours 3 H at 1.02 Å, 1 Co at 1.95 Å
N ×4; neighbours 3 H at 1.02 Å, 1 Co at 1.95 Å
O ×4; neighbours 1 P at 1.48 Å
O ×4; neighbours 1 P at 1.47 Å
O ×4; neighbours 1 O at 1.46 Å, 1 P at 1.65 Å
O ×4; neighbours 2 P at 1.61 Å
O ×4; neighbours 1 P at 1.53 Å, 1 Co at 1.93 Å
O ×4; neighbours 1 P at 1.48 Å
O ×4; neighbours 1 P at 1.57 Å, 1 Co at 1.96 Å
O ×4; neighbours 1 H at 1.00 Å, 1 O at 1.46 Å
Volume 317.3 Å³ per formula unit, formation energy -0.702 eV/atom

Co3H polymorphs (±7 meV/atom)

1) P6_3/mmc, 34.1 Å³ per formula unit, relative energy 0 meV/atom
   Co: 3 H at 1.82 Å, 9 Co at 2.46–2.54 Å
   Co: 12 Co at 2.46–2.54 Å
   H: 6 Co at 1.82 Å
2) I4mm, 40.1 Å³ per formula unit, relative energy 401 meV/atom
   Co: 2 H at 1.90 Å, 4 Co at 2.34–2.36 Å
   Co: 1 H at 1.70 Å, 8 Co at 2.34–2.36 Å
   H: 5 Co at 1.70–1.90 Å

Co–H compounds (±5 kJ/mol per atom of the compound)

compound  H per Co  formation energy per Co (kJ/mol)  formation energy per H (kJ/mol)
Co4H      0.25      3                                 12
Co3H      0.33      3                                 10

Crystal structures (±1.2 kcal/mol per atom)

Na2CoV2H4O6F6
Space group P2_1/c (No. 14), 42 atoms in the conventional cell
Cell: a = 8.248 Å, b = 5.232 Å, c = 10.177 Å, β = 91.11 °
Na ×4 at 0.4711 0.0528 0.8334; neighbours 6 F at 2.22–2.35 Å, 1 O at 2.90 Å
V ×4 at 0.2913 0.5281 0.9932; neighbours 2 O at 1.63–1.65 Å, 4 F at 1.86–2.17 Å
Co ×2 at 0.0000 0.0000 0.0000; neighbours 6 O at 2.02–2.10 Å
H ×4 at 0.1623 0.9679 0.2276; neighbours 1 O at 0.98 Å
H ×4 at 0.0194 0.7781 0.2342; neighbours 1 O at 0.97 Å
O ×4 at 0.1988 0.7968 0.9518; neighbours 1 V at 1.65 Å, 1 Co at 2.02 Å, 1 Na at 2.90 Å
O ×4 at 0.1467 0.3213 0.0166; neighbours 1 V at 1.63 Å, 1 Co at 2.08 Å
O ×4 at 0.0487 0.9462 0.2011; neighbours 2 H at 0.97 Å, 1 Co at 2.10 Å
F ×4 at 0.4795 0.2766 0.0319; neighbours 2 V at 2.07–2.17 Å, 2 Na at 2.23–2.33 Å
F ×4 at 0.3329 0.6230 0.1673; neighbours 1 V at 1.86 Å, 2 Na at 2.22–2.34 Å
F ×4 at 0.3320 0.4227 0.8168; neighbours 1 V at 1.91 Å, 2 Na at 2.25–2.35 Å
Volume 219.5 Å³ per formula unit, formation energy -1072 kcal/mol

---

Co5H12P4O16F2
Space group Aea2 (No. 41), 156 atoms in the conventional cell
Cell: a = 9.947 Å, b = 18.393 Å, c = 8.377 Å
Co ×8 at 0.9221 0.1827 0.8751; neighbours 5 O at 2.06–2.14 Å, 1 F at 2.07 Å
Co ×8 at 0.0796 0.3222 0.7499; neighbours 5 O at 2.02–2.15 Å, 1 F at 2.08 Å
Co ×4 at 0.0000 0.0000 0.0510; neighbours 4 O at 2.05–2.08 Å, 2 F at 2.09 Å
P ×8 at 0.8117 0.2729 0.5641; neighbours 1 H at 1.39 Å, 3 O at 1.53 Å
P ×8 at 0.7743 0.0387 0.7586; neighbours 1 H at 1.40 Å, 3 O at 1.51–1.54 Å
H ×8 at 0.0838 0.0810 0.7730; neighbours 1 O at 0.98 Å
H ×8 at 0.0330 0.1176 0.6122; neighbours 1 O at 0.97 Å
H ×8 at 0.5416 0.0599 0.8727; neighbours 1 O at 0.98 Å
H ×8 at 0.3994 0.0839 0.8521; neighbours 1 O at 0.97 Å
H ×8 at 0.8367 0.0384 0.6095; neighbours 1 P at 1.40 Å
H ×8 at 0.7742 0.3449 0.5425; neighbours 1 P at 1.39 Å
O ×8 at 0.8883 0.2691 0.7222; neighbours 1 P at 1.53 Å, 2 Co at 2.07–2.15 Å
O ×8 at 0.0483 0.1258 0.7254; neighbours 2 H at 0.97 Å, 1 Co at 2.06 Å
O ×8 at 0.7572 0.1188 0.8081; neighbours 1 P at 1.54 Å, 2 Co at 2.10–2.13 Å
O ×8 at 0.0962 0.2471 0.9252; neighbours 1 P at 1.53 Å, 2 Co at 2.02–2.14 Å
O ×8 at 0.8164 0.2271 0.0661; neighbours 1 P at 1.53 Å, 2 Co at 2.07–2.08 Å
O ×8 at 0.8604 0.4948 0.3716; neighbours 1 P at 1.51 Å, 1 Co at 2.05 Å
O ×8 at 0.6377 0.0027 0.7378; neighbours 1 P at 1.52 Å, 1 Co at 2.08 Å
O ×8 at 0.4828 0.1007 0.9009; neighbours 2 H at 0.97 Å, 1 Co at 2.13 Å
F ×8 at 0.9796 0.1132 0.0577; neighbours 3 Co at 2.07–2.09 Å
Volume 383.2 Å³ per formula unit, formation energy -1419 kcal/mol

CoH12PO9 polymorphs (±15 kJ/mol)

A) P1, 239.2 Å³ per formula unit, energy above the lowest 76.9 kJ/mol
   Co: 4 O at 1.89–2.04 Å
   P: 2 O at 1.61–1.68 Å, 1 P at 2.28 Å
   H: 0 to 1 O at 0.96–1.05 Å, 0 to 1 H at 0.74 Å
   O: 0 to 1 P at 1.61–1.68 Å, 0 to 2 Co at 1.89–2.04 Å, 0 to 1 O at 1.47 Å, 0 to 3 H at 0.96–1.05 Å

B) P1, 214.8 Å³ per formula unit, energy above the lowest 0.0 kJ/mol
   Co: 3 to 4 O at 1.88–2.08 Å
   P: 2 O at 1.54–1.64 Å, 1 P at 2.27–2.29 Å
   H: 0 to 1 O at 0.96–1.00 Å, 0 to 1 H at 0.74 Å
   O: 0 to 1 P at 1.54–1.64 Å, 0 to 2 Co at 1.88–2.08 Å, 0 to 2 H at 0.96–1.00 Å, 0 to 1 O at 1.44–1.48 Å